## Relaxed crystal structure (calculated, machine-learned potential, ±0.05 eV/atom)

H4PI
Space group P4/nmm (No. 129), 12 atoms in the conventional cell, origin choice 2
Cell: a = 6.257 Å, c = 4.602 Å
P ×2 at 0.7500 0.2500 0.0000; neighbours 4 H at 1.40 Å
H ×8 at 0.9312 0.2500 0.1774; neighbours 1 P at 1.40 Å
I ×2 at 0.7500 0.7500 0.3846
Volume 90.1 Å³ per formula unit, formation energy -0.135 eV/atom
Same arrangement of atoms: H4PBr

---

## Relaxed crystal structures (±0.9 kcal/mol per atom)

Na6Ca6Sn2SiS11O48
Space group P1 (No. 1), 222 atoms in the conventional cell
Cell: a = 8.794 Å, b = 15.103 Å, c = 22.614 Å, α = 90.59 °, β = 90.48 °, γ = 90.90 °
Na: neighbours 5 to 9 O at 2.16–3.04 Å
Ca: neighbours 6 to 8 O at 2.12–3.14 Å
Si: neighbours 4 O at 1.57–1.69 Å
Sn: neighbours 6 O at 1.93–2.11 Å
S: neighbours 4 O at 1.44–1.53 Å
O: neighbours 0 to 1 S at 1.44–1.53 Å, 0 to 2 Ca at 2.12–3.14 Å, 0 to 2 Na at 2.16–3.04 Å, 0 to 1 Si at 1.57–1.69 Å, 0 to 1 Sn at 1.93–2.11 Å
Volume 1001.0 Å³ per formula unit, formation energy -3754 kcal/mol

---

K3U2I7O26
Space group P-1 (No. 2), 76 atoms in the conventional cell
Cell: a = 7.087 Å, b = 14.475 Å, c = 14.592 Å, α = 60.38 °, β = 81.97 °, γ = 87.03 °
K ×2 at 0.7766 0.2344 0.8318; neighbours 8 O at 2.70–3.47 Å
K ×2 at 0.5792 0.3697 0.2294; neighbours 8 O at 2.65–3.10 Å
K ×2 at 0.0829 0.2001 0.3433; neighbours 6 O at 2.56–2.90 Å
U ×2 at 0.2836 0.6896 0.4665; neighbours 7 O at 1.79–2.39 Å
U ×2 at 0.8497 0.1657 0.1238; neighbours 7 O at 1.80–2.36 Å
I ×2 at 0.3860 0.9862 0.2810; neighbours 3 O at 1.76–1.83 Å
I ×2 at 0.2577 0.3999 0.6929; neighbours 3 O at 1.78–1.83 Å
I ×2 at 0.8809 0.8840 0.3402; neighbours 3 O at 1.76–1.84 Å
I ×2 at 0.7620 0.5665 0.5922; neighbours 3 O at 1.78–1.82 Å
I ×2 at 0.8410 0.4702 0.9275; neighbours 3 O at 1.79–1.84 Å
I ×2 at 0.2919 0.1039 0.9295; neighbours 3 O at 1.80 Å
I ×2 at 0.3408 0.2998 0.0346; neighbours 3 O at 1.80–1.83 Å
O ×2 at 0.7780 0.6164 0.6804; neighbours 1 I at 1.78 Å, 2 K at 2.72 Å
O ×2 at 0.2865 0.5031 0.5526; neighbours 1 I at 1.83 Å, 1 U at 2.35 Å
O ×2 at 0.9631 0.6298 0.4902; neighbours 1 I at 1.81 Å, 1 U at 2.39 Å
O ×2 at 0.8739 0.8862 0.4603; neighbours 1 I at 1.76 Å, 1 K at 2.56 Å
O ×2 at 0.0122 0.4180 0.7314; neighbours 1 I at 1.80 Å, 1 K at 2.81 Å
O ×2 at 0.5539 0.1343 0.4084; neighbours 1 K at 3.10 Å
O ×2 at 0.3751 0.2353 0.8934; neighbours 1 I at 1.81 Å, 1 K at 2.86 Å
O ×2 at 0.3900 0.4654 0.7403; neighbours 1 I at 1.78 Å, 1 K at 2.66 Å
O ×2 at 0.9941 0.0133 0.2463; neighbours 1 I at 1.83 Å, 1 U at 2.34 Å
O ×2 at 0.4442 0.8542 0.3844; neighbours 1 I at 1.83 Å, 1 U at 2.34 Å
O ×2 at 0.1847 0.1815 0.1018; neighbours 1 I at 1.83 Å, 1 U at 2.36 Å
O ×2 at 0.8256 0.2218 0.2107; neighbours 1 U at 1.80 Å, 2 K at 2.74–2.79 Å
O ×2 at 0.1377 0.1433 0.8288; neighbours 1 I at 1.80 Å, 1 K at 2.82 Å
O ×2 at 0.5895 0.6585 0.5132; neighbours 1 I at 1.82 Å, 1 U at 2.32 Å
O ×2 at 0.6036 0.4422 0.9177; neighbours 1 I at 1.79 Å, 1 K at 2.89 Å
O ×2 at 0.5054 0.0615 0.8792; neighbours 1 I at 1.80 Å, 1 K at 2.98 Å
O ×2 at 0.3020 0.0468 0.3576; neighbours 1 I at 1.76 Å, 1 K at 2.58 Å
O ×2 at 0.1096 0.8191 0.3361; neighbours 1 I at 1.84 Å, 1 U at 2.35 Å, 1 K at 2.92 Å
O ×2 at 0.2089 0.7034 0.5817; neighbours 1 U at 1.79 Å, 2 K at 2.83–3.01 Å
O ×2 at 0.6364 0.0290 0.2490; neighbours 1 I at 1.83 Å, 1 U at 2.35 Å
O ×2 at 0.9375 0.3353 0.9796; neighbours 1 I at 1.84 Å, 1 U at 2.35 Å, 1 K at 3.47 Å
O ×2 at 0.2978 0.3354 0.1374; neighbours 1 I at 1.80 Å, 2 K at 2.74–2.90 Å
O ×2 at 0.5534 0.2226 0.0733; neighbours 1 I at 1.81 Å, 1 U at 2.30 Å
O ×2 at 0.8731 0.1125 0.0336; neighbours 1 U at 1.81 Å, 1 K at 2.75 Å
O ×2 at 0.8086 0.4774 0.0483; neighbours 1 I at 1.80 Å, 1 K at 2.65 Å
O ×2 at 0.3679 0.6692 0.3551; neighbours 1 U at 1.81 Å, 1 K at 2.70 Å
Volume 644.1 Å³ per formula unit, formation energy -1021 kcal/mol